Relaxed crystal structures (calculated, ±6 kJ/mol per atom)

Rb2NaMoI6
Space group Fm-3m (No. 225), 40 atoms in the conventional cell
Cell: a = 11.639 Å
Rb ×8 at 0.2500 0.2500 0.2500; neighbours 12 I at 4.12 Å
Na ×4 at 0.5000 0.0000 0.5000; neighbours 6 I at 3.04 Å
Mo ×4 at 0.5000 0.5000 0.5000; neighbours 6 I at 2.78 Å
I ×24 at 0.2387 0.0000 0.5000; neighbours 1 Mo at 2.78 Å, 1 Na at 3.04 Å, 4 Rb at 4.12 Å
Volume 394.1 Å³ per formula unit, formation energy -1007 kJ/mol
Same arrangement of atoms: K2CuYCl6, Sr2CeHfO6, Ba2HoTaO6, K2AgMoI6

LiMn2F6
Space group Pc (No. 7), 18 atoms in the conventional cell
Cell: a = 4.665 Å, b = 4.674 Å, c = 10.363 Å, β = 114.73 °
Li ×2 at 0.9842 0.7415 0.0017; neighbours 6 F at 1.91–2.18 Å
Mn ×2 at 0.3329 0.2489 0.8339; neighbours 6 F at 1.87–2.06 Å
Mn ×2 at 0.6762 0.7571 0.6671; neighbours 6 F at 2.02–2.18 Å
F ×2 at 0.2919 0.4346 0.9846; neighbours 2 Mn at 1.87–2.18 Å, 1 Li at 2.09 Å
F ×2 at 0.6186 0.5322 0.8330; neighbours 2 Mn at 1.88–2.13 Å, 1 Li at 2.10 Å
F ×2 at 0.0516 0.9637 0.8365; neighbours 2 Mn at 1.88–2.12 Å, 1 Li at 2.13 Å
F ×2 at 0.9773 0.4477 0.6666; neighbours 1 Li at 1.94 Å, 2 Mn at 2.02–2.05 Å
F ×2 at 0.3708 0.0652 0.6817; neighbours 2 Mn at 1.87–2.08 Å, 1 Li at 2.18 Å
F ×2 at 0.6963 0.9616 0.4949; neighbours 1 Li at 1.91 Å, 2 Mn at 2.06 Å
Volume 102.6 Å³ per formula unit, formation energy -2543 kJ/mol

Th4C3
Space group R-3m (No. 166), 21 atoms in the conventional cell
Cell: a = 3.731 Å, c = 37.316 Å
Th ×6 at 0.6667 0.3333 0.9596; neighbours 6 C at 2.63–2.75 Å, 12 Th at 3.69–3.73 Å
Th ×6 at 0.0000 0.0000 0.8793; neighbours 3 C at 2.51 Å, 12 Th at 3.69–4.05 Å
C ×6 at 0.6667 0.3333 0.0861; neighbours 6 Th at 2.51–2.75 Å
C ×3 at 0.0000 0.0000 0.0000; neighbours 6 Th at 2.63 Å
Volume 149.9 Å³ per formula unit, formation energy -287 kJ/mol
Same arrangement of atoms: Nb4C3

CsK2Pt
Space group P4/mbm (No. 127), 8 atoms in the conventional cell
Cell: a = 7.587 Å, c = 5.541 Å
Cs ×2 at 0.0000 0.0000 0.0000; neighbours 4 Pt at 3.79 Å, 8 K at 3.96 Å, 6 Cs at 5.36–5.54 Å
K ×4 at 0.6677 0.1677 0.5000; neighbours 2 Pt at 3.30 Å, 5 K at 3.60–3.99 Å, 4 Cs at 3.96 Å
Pt ×2 at 0.0000 0.5000 0.0000; neighbours 4 K at 3.30 Å, 4 Cs at 3.79 Å
Volume 159.5 Å³ per formula unit, formation energy 98 kJ/mol
Same arrangement of atoms: RbK2Pt

CrBiO5
Space group P1 (No. 1), 28 atoms in the conventional cell
Cell: a = 4.213 Å, b = 8.005 Å, c = 12.766 Å, α = 89.90 °, β = 89.82 °, γ = 76.97 °
Cr ×1 at 0.1638 0.0317 0.6499; neighbours 4 O at 1.61–1.72 Å
Cr ×1 at 0.8393 0.9689 0.3502; neighbours 4 O at 1.61–1.72 Å
Cr ×1 at 0.8331 0.4680 0.1503; neighbours 4 O at 1.61–1.72 Å
Cr ×1 at 0.1637 0.5313 0.8497; neighbours 4 O at 1.61–1.72 Å
Bi ×1 at 0.1007 0.8019 0.0761; neighbours 7 O at 2.14–2.65 Å
Bi ×1 at 0.8959 0.1975 0.9238; neighbours 7 O at 2.13–2.65 Å
Bi ×1 at 0.1059 0.3031 0.4234; neighbours 7 O at 2.13–2.65 Å
Bi ×1 at 0.8975 0.6975 0.5764; neighbours 7 O at 2.13–2.65 Å
O ×1 at 0.6550 0.6610 0.0939; neighbours 1 Cr at 1.72 Å, 2 Bi at 2.36–2.41 Å
O ×1 at 0.1945 0.7055 0.9206; neighbours 1 Cr at 1.69 Å, 1 Bi at 2.14 Å
O ×1 at 0.2077 0.4841 0.1493; neighbours 1 Cr at 1.61 Å, 1 Bi at 2.65 Å
O ×1 at 0.6662 0.4770 0.5219; neighbours 1 O at 1.46 Å, 2 Bi at 2.31–2.40 Å
O ×1 at 0.7305 0.4492 0.2712; neighbours 1 Cr at 1.62 Å, 1 Bi at 2.61 Å
O ×1 at 0.7378 0.9513 0.2292; neighbours 1 Cr at 1.62 Å, 1 Bi at 2.60 Å
O ×1 at 0.1959 0.2059 0.5787; neighbours 1 Cr at 1.69 Å, 1 Bi at 2.13 Å
O ×1 at 0.8074 0.7943 0.4209; neighbours 1 Cr at 1.69 Å, 1 Bi at 2.13 Å
O ×1 at 0.3373 0.5235 0.4783; neighbours 1 O at 1.46 Å, 2 Bi at 2.31–2.40 Å
O ×1 at 0.3429 0.8390 0.5934; neighbours 1 Cr at 1.72 Å, 2 Bi at 2.37–2.41 Å
O ×1 at 0.2669 0.5495 0.7287; neighbours 1 Cr at 1.62 Å, 1 Bi at 2.60 Å
O ×1 at 0.3418 0.3386 0.9065; neighbours 1 Cr at 1.72 Å, 2 Bi at 2.36–2.41 Å
O ×1 at 0.6603 0.1613 0.4069; neighbours 1 Cr at 1.72 Å, 2 Bi at 2.36–2.41 Å
O ×1 at 0.2648 0.0500 0.7708; neighbours 1 Cr at 1.62 Å, 1 Bi at 2.60 Å
O ×1 at 0.3337 0.0228 0.0220; neighbours 1 O at 1.46 Å, 2 Bi at 2.31–2.40 Å
O ×1 at 0.6629 0.9767 0.9781; neighbours 1 O at 1.46 Å, 2 Bi at 2.31–2.40 Å
O ×1 at 0.7891 0.5153 0.8507; neighbours 1 Cr at 1.61 Å, 1 Bi at 2.65 Å
O ×1 at 0.8022 0.2942 0.0791; neighbours 1 Cr at 1.69 Å, 1 Bi at 2.13 Å
O ×1 at 0.7893 0.0157 0.6490; neighbours 1 Cr at 1.61 Å, 1 Bi at 2.65 Å
O ×1 at 0.2137 0.9850 0.3510; neighbours 1 Cr at 1.61 Å, 1 Bi at 2.65 Å
Volume 104.9 Å³ per formula unit, formation energy -851 kJ/mol

Ca5W5Si6O17
Space group Cc (No. 9), 132 atoms in the conventional cell
Cell: a = 10.682 Å, b = 6.860 Å, c = 26.884 Å, β = 93.15 °
Ca ×4 at 0.4687 0.8446 0.1209; neighbours 7 O at 2.25–2.58 Å
Ca ×4 at 0.5012 0.6605 0.6159; neighbours 6 O at 2.20–3.02 Å
Ca ×4 at 0.7848 0.2087 0.4612; neighbours 4 O at 2.38–2.72 Å
Ca ×4 at 0.2679 0.0932 0.2180; neighbours 8 O at 2.24–2.83 Å
Ca ×4 at 0.7572 0.0680 0.1858; neighbours 6 O at 2.19–3.06 Å
Si ×4 at 0.5312 0.2970 0.2368; neighbours 4 O at 1.57–1.67 Å
Si ×4 at 0.5092 0.8507 0.2362; neighbours 4 O at 1.59–1.64 Å
Si ×4 at 0.2734 0.1429 0.4978; neighbours 4 O at 1.60–1.65 Å
Si ×4 at 0.2430 0.1175 0.0870; neighbours 4 O at 1.57–1.66 Å
Si ×4 at 0.7379 0.0335 0.0651; neighbours 4 O at 1.60–1.67 Å
Si ×4 at 0.1190 0.0901 0.3213; neighbours 3 O at 1.64–1.73 Å, 1 W at 2.45 Å
W ×4 at 0.8196 0.8759 0.3591; neighbours 1 O at 2.02 Å, 3 W at 2.46–2.85 Å
W ×4 at 0.6555 0.2044 0.3541; neighbours 1 O at 2.29 Å, 4 W at 2.56–2.85 Å
W ×4 at 0.4689 0.8435 0.9084; neighbours 1 O at 2.04 Å, 3 W at 2.52–2.56 Å
W ×4 at 0.0595 0.0034 0.9048; neighbours 1 O at 2.04 Å, 1 Si at 2.45 Å, 3 W at 2.53–2.66 Å
W ×4 at 0.3996 0.7110 0.3543; neighbours 1 O at 2.18 Å, 3 W at 2.46–2.61 Å
O ×4 at 0.3812 0.1765 0.7039; neighbours 1 Si at 1.59 Å, 3 Ca at 2.23–2.47 Å
O ×4 at 0.3946 0.0585 0.4720; neighbours 1 Si at 1.61 Å, 1 W at 2.04 Å, 1 Ca at 2.68 Å
O ×4 at 0.7618 0.8781 0.5087; neighbours 2 Si at 1.65–1.66 Å, 1 Ca at 2.62 Å
O ×4 at 0.7661 0.8030 0.0490; neighbours 2 Si at 1.66 Å, 2 Ca at 2.38–3.02 Å
O ×4 at 0.6032 0.0699 0.0862; neighbours 1 Si at 1.60 Å, 3 Ca at 2.31–3.06 Å
O ×4 at 0.3411 0.1313 0.1341; neighbours 1 Si at 1.60 Å, 3 Ca at 2.30–2.44 Å
O ×4 at 0.1221 0.8890 0.2834; neighbours 2 Si at 1.67–1.72 Å, 1 W at 2.29 Å, 1 Ca at 2.79 Å
O ×4 at 0.8434 0.0764 0.1087; neighbours 1 Si at 1.61 Å, 3 Ca at 2.29–2.34 Å
O ×4 at 0.1507 0.0417 0.4723; neighbours 1 Si at 1.60 Å, 1 W at 2.04 Å, 1 Ca at 2.72 Å
O ×4 at 0.6188 0.8158 0.1991; neighbours 1 Si at 1.60 Å, 3 Ca at 2.24–2.58 Å
O ×4 at 0.5047 0.7179 0.2869; neighbours 2 Si at 1.64–1.73 Å, 1 W at 2.18 Å
O ×4 at 0.3952 0.3759 0.2241; neighbours 1 Si at 1.57 Å, 2 Ca at 2.19–2.37 Å
O ×4 at 0.6167 0.6855 0.6897; neighbours 1 Si at 1.61 Å, 3 Ca at 2.27–2.59 Å
O ×4 at 0.5190 0.0734 0.2571; neighbours 2 Si at 1.63 Å, 1 Ca at 2.83 Å
O ×4 at 0.2908 0.9286 0.0564; neighbours 2 Si at 1.63–1.65 Å, 1 Ca at 2.57 Å
O ×4 at 0.6005 0.6088 0.0981; neighbours 1 Si at 1.57 Å, 2 Ca at 2.20–2.25 Å
O ×4 at 0.2413 0.2117 0.3034; neighbours 1 Si at 1.64 Å, 1 W at 2.02 Å, 1 Ca at 2.47 Å
Volume 491.8 Å³ per formula unit, formation energy -7476 kJ/mol